Relaxed crystal structures (calculated, machine-learned potential, ±0.7 kcal/mol per atom)

### P4S5
Space group P2_1/m (No. 11), 18 atoms in the conventional cell
Cell: a = 6.324 Å, b = 10.857 Å, c = 6.533 Å, β = 115.51 °
P ×2 at 0.7156 0.2500 0.6645
P ×2 at 0.1241 0.2500 0.2287
P ×4 at 0.5778 0.1446 0.1399
S ×2 at 0.3522 0.2500 0.5817
S ×4 at 0.2289 0.1035 0.0800
S ×4 at 0.7783 0.1033 0.4857
Volume 202.4 Å³ per formula unit, formation energy -41 kcal/mol

### P4S7
Space group P2_1/c (No. 14), 44 atoms in the conventional cell
Cell: a = 6.704 Å, b = 17.292 Å, c = 10.808 Å, β = 125.43 °
P ×4 at 0.0696 0.3791 0.2850
P ×4 at 0.3841 0.2917 0.3567
P ×4 at 0.4984 0.4602 0.2723
P ×4 at 0.0802 0.3324 0.9961
S ×4 at 0.3216 0.4245 0.0443
S ×4 at 0.7137 0.5443 0.3080
S ×4 at 0.9156 0.3050 0.7851
S ×4 at 0.2329 0.4878 0.3077
S ×4 at 0.6776 0.3659 0.4154
S ×4 at 0.2761 0.2423 0.1464
S ×4 at 0.8346 0.3635 0.0464
Volume 255.2 Å³ per formula unit, formation energy -57 kcal/mol

### P2S3
Space group Pmn2_1 (No. 31), 10 atoms in the conventional cell
Cell: a = 10.556 Å, b = 25.654 Å, c = 4.447 Å
P ×4 at 0.3537 0.4748 0.6607
S ×4 at 0.2142 0.4534 0.9806
S ×2 at 0.5000 0.5091 0.9265
Volume 602.2 Å³ per formula unit, formation energy -14 kcal/mol

### P2S
Space group Cm (No. 8), 12 atoms in the conventional cell
Cell: a = 8.906 Å, b = 6.022 Å, c = 6.055 Å, β = 131.83 °
P ×4 at 0.5256 0.7377 0.1968
P ×2 at 0.7071 0.0000 0.5545
P ×2 at 0.2271 0.0000 0.2104
S ×2 at 0.0159 0.5000 0.6554
S ×2 at 0.9987 0.0000 0.4361
Volume 60.5 Å³ per formula unit, formation energy 2 kcal/mol

### P2S3
Space group P2_1/c (No. 14), 20 atoms in the conventional cell
Cell: a = 4.322 Å, b = 9.516 Å, c = 11.499 Å, β = 111.42 °
P ×4 at 0.3857 0.3034 0.7719
P ×4 at 0.1032 0.1819 0.9869
S ×4 at 0.8463 0.3697 0.9054
S ×4 at 0.2919 0.1111 0.8499
S ×4 at 0.5109 0.2112 0.6252
Volume 110.1 Å³ per formula unit, formation energy -23 kcal/mol

### ScPS4
Space group P-1 (No. 2), 12 atoms in the conventional cell
Cell: a = 6.197 Å, b = 6.419 Å, c = 6.632 Å, α = 86.25 °, β = 88.30 °, γ = 81.32 °
Sc ×2 at 0.7942 0.3035 0.9344
P ×2 at 0.6887 0.7362 0.1917
S ×2 at 0.5796 0.2356 0.6305
S ×2 at 0.8813 0.9652 0.2164
S ×2 at 0.5965 0.7171 0.8995
S ×2 at 0.9153 0.4729 0.2553
Volume 130.1 Å³ per formula unit, formation energy -152 kcal/mol

### TlScP2S7
Space group C2 (No. 5), 22 atoms in the conventional cell
Cell: a = 8.645 Å, b = 9.799 Å, c = 6.229 Å, β = 98.59 °
Sc ×2 at 0.5000 0.0520 0.5000
Tl ×2 at 0.5000 0.6674 0.0000
P ×4 at 0.8032 0.9038 0.4085
S ×4 at 0.6668 0.0260 0.1985
S ×4 at 0.2976 0.8760 0.3241
S ×2 at 0.5000 0.5344 0.5000
S ×4 at 0.3627 0.2397 0.2456
Volume 260.9 Å³ per formula unit, formation energy -198 kcal/mol

### SmPS4
Space group I4_1/acd (No. 142), 96 atoms in the conventional cell, origin choice 2
Cell: a = 10.750 Å, c = 19.098 Å
Sm ×8 at 0.0000 0.2500 0.3750
Sm ×8 at 0.0000 0.2500 0.1250
P ×16 at 0.5369 0.5000 0.2500
S ×32 at 0.5902 0.1121 0.9974
S ×32 at 0.7530 0.8193 0.0879
Volume 137.9 Å³ per formula unit, formation energy -173 kcal/mol
Same arrangement of atoms: DyPS4, PrPS4, ErPS4, NpPS4